Median bond lengths in relaxed crystals (computed, machine-learned potential)

bond,neighbours,"average length, median (Å)","average length, middle 80% (Å)",crystals,example
Hf–O,8,2.19,2.17–2.23,20,PrHfO4
Ta–O,8,2.07,2.02–2.13,10,TaO3
W–O,8,2.06,1.96–2.51,6,Al2W3Si3O12
Hg–O,8,2.45,2.35–2.48,4,K3HgN5O11

---

Relaxed crystal structures (±3 kJ/mol per atom)

Pb5HfTi4O15
Space group Cm (No. 8), 50 atoms in the conventional cell
Cell: a = 10.003 Å, b = 5.556 Å, c = 11.859 Å, β = 103.28 °
Hf ×2; neighbours 6 O at 1.94–2.34 Å
Ti ×2; neighbours 6 O at 1.77–2.42 Å
Ti ×2; neighbours 6 O at 1.75–2.41 Å
Ti ×2; neighbours 6 O at 1.76–2.42 Å
Ti ×2; neighbours 6 O at 1.79–2.19 Å
Pb ×2; neighbours 8 O at 2.50–2.87 Å
Pb ×2; neighbours 8 O at 2.46–2.88 Å
Pb ×2; neighbours 8 O at 2.45–2.83 Å
Pb ×2; neighbours 8 O at 2.48–2.86 Å
Pb ×2; neighbours 8 O at 2.45–2.97 Å
O ×4; neighbours 1 Ti at 1.95 Å, 1 Hf at 2.06 Å, 2 Pb at 2.50–2.54 Å
O ×4; neighbours 2 Ti at 1.97–2.00 Å, 2 Pb at 2.45–2.48 Å
O ×4; neighbours 2 Ti at 1.98 Å, 2 Pb at 2.45–2.49 Å
O ×4; neighbours 2 Ti at 1.97–1.99 Å, 2 Pb at 2.46–2.52 Å
O ×4; neighbours 1 Ti at 1.96 Å, 1 Hf at 2.07 Å, 2 Pb at 2.50–2.53 Å
O ×2; neighbours 2 Ti at 1.79–2.42 Å, 4 Pb at 2.74–2.83 Å
O ×2; neighbours 2 Ti at 1.76–2.41 Å, 4 Pb at 2.69–2.86 Å
O ×2; neighbours 2 Ti at 1.75–2.42 Å, 4 Pb at 2.83–2.86 Å
O ×2; neighbours 1 Ti at 1.77 Å, 1 Hf at 2.34 Å, 4 Pb at 2.82–2.97 Å
O ×2; neighbours 1 Hf at 1.94 Å, 1 Ti at 2.19 Å, 4 Pb at 2.75–2.87 Å
Volume 320.7 Å³ per formula unit, formation energy -6074 kJ/mol

PrHfO4
Space group Cm (No. 8), 48 atoms in the conventional cell
Cell: a = 12.777 Å, b = 7.352 Å, c = 7.377 Å, β = 124.85 °
Pr ×2; neighbours 8 O at 2.17–2.44 Å
Pr ×2; neighbours 8 O at 2.23–2.38 Å
Pr ×4; neighbours 8 O at 2.21–2.42 Å
Hf ×2; neighbours 8 O at 2.16–2.26 Å
Hf ×2; neighbours 8 O at 2.04–2.68 Å
Hf ×4; neighbours 8 O at 2.09–2.41 Å
O ×2; neighbours 2 Hf at 2.13–2.16 Å, 2 Pr at 2.42 Å
O ×4; neighbours 2 Hf at 2.13–2.28 Å, 2 Pr at 2.25–2.38 Å
O ×4; neighbours 2 Hf at 2.14–2.26 Å, 2 Pr at 2.24–2.44 Å
O ×2; neighbours 4 Pr at 2.22–2.30 Å
O ×2; neighbours 4 Hf at 2.04–2.41 Å
O ×4; neighbours 2 Hf at 2.17–2.29 Å, 2 Pr at 2.18–2.41 Å
O ×2; neighbours 4 Hf at 2.09–2.68 Å
O ×2; neighbours 2 Pr at 2.23 Å, 2 Hf at 2.26–2.29 Å
O ×4; neighbours 2 Hf at 2.11–2.26 Å, 2 Pr at 2.30–2.42 Å
O ×2; neighbours 4 Pr at 2.21–2.36 Å
O ×2; neighbours 2 Hf at 2.15 Å, 2 Pr at 2.37–2.44 Å
O ×2; neighbours 2 Pr at 2.17–2.27 Å, 2 Hf at 2.29 Å
Volume 71.1 Å³ per formula unit, formation energy -2036 kJ/mol

---

Median bond lengths in relaxed crystals

bond,neighbours,"average length, median (Å)","average length, middle 80% (Å)",crystals,example
Hf–O,6,2.07,2.04–2.12,892,Na10Hf8Si9S3O48
Ta–O,6,1.98,1.95–2.01,1541,Na2Ga4Ta4Si5S7O48
W–O,6,1.93,1.91–2.03,1176,Ba2NdWO6
Re–O,6,1.93,1.87–1.98,195,La3ReO8
Os–O,6,1.95,1.90–2.00,104,Tl3Os3O10
Ir–O,6,1.99,1.94–2.04,214,Zn2NiIrO6
Pt–O,6,2.02,1.99–2.05,164,PtO3
Au–O,6,2.07,2.02–2.12,11,ZnAuO3
Hg–O,6,2.35,2.26–2.53,37,HgSb2O6

---

L2Hf2O7 in Fd-3m (No. 227): L = La, Nd, Gd, Dy, Ho and Er (±0.03 eV/atom)

| compound | a (Å) | volume per formula unit (Å³) | L–O distance (Å) | energy of formation (eV/atom) |
| --- | --- | --- | --- | --- |
| La2Hf2O7 | 10.742 | 154.9 | 2.33 | -3.906 |
| Nd2Hf2O7 | 10.603 | 149.0 | 2.30 | -3.890 |
| Gd2Hf2O7 | 10.502 | 144.8 | 2.27 | -3.878 |
| Dy2Hf2O7 | 10.439 | 142.2 | 2.26 | -3.884 |
| Ho2Hf2O7 | 10.415 | 141.2 | 2.25 | -3.887 |
| Er2Hf2O7 | 10.394 | 140.4 | 2.25 | -3.887 |

---

Crystal structures of HfO2 (±7 meV/atom)

1) P1, 37.5 Å³ per formula unit, energy above the lowest 232 meV/atom
   Hf: 5 to 9 O at 1.94–2.96 Å
   O: 2 to 5 Hf at 1.94–2.96 Å

2) P1, 38.2 Å³ per formula unit, energy above the lowest 257 meV/atom
   Hf: 5 to 8 O at 1.87–3.00 Å
   O: 2 to 4 Hf at 1.87–3.00 Å

3) P2_1/c, 34.4 Å³ per formula unit, energy above the lowest 0 meV/atom
   Hf: 7 O at 2.04–2.24 Å
   O: 3 to 4 Hf at 2.04–2.24 Å

4) P1, 37.4 Å³ per formula unit, energy above the lowest 237 meV/atom
   Hf: 5 to 8 O at 1.88–2.96 Å
   O: 2 to 5 Hf at 1.88–2.96 Å

5) Pbca, 32.9 Å³ per formula unit, energy above the lowest 10 meV/atom
   Hf: 7 O at 2.04–2.20 Å
   O: 3 to 4 Hf at 2.04–2.20 Å

6) P2_12_12, 32.3 Å³ per formula unit, energy above the lowest 76 meV/atom
   Hf: 7 O at 2.00–2.25 Å
   O: 3 to 4 Hf at 2.00–2.25 Å

---

Mixtures of solids and their lowest-energy products at 0 K

HfO2 + Zn: no products of lower energy found
EuN + Mg3N2: no products of lower energy found
RuTe2 + BaTe: no products of lower energy found
OsO2 + 2 Co = Os + 2 CoO   -43 ± 2 kcal/mol
CdF2 + CaF2: no products of lower energy found
PdS + 2 K = Pd + K2S   -66 ± 3 kcal/mol
HgCl2 + RuCl3: no products of lower energy found
4 CrF3 + 3 Mn = Cr + 3 CrF2 + 3 MnF2   -82 ± 9 kcal/mol

---

JHfO3 in Pm-3m (No. 221): J = Ca, Sr and Ba (±0.03 eV per atom)

| compound | a (Å) | formation energy (eV per formula unit) |
| --- | --- | --- |
| CaHfO3 | 4.076 | -17.74 |
| SrHfO3 | 4.108 | -18.45 |
| BaHfO3 | 4.164 | -18.71 |

---

Mixtures of solids and their lowest-energy products at 0 K

3 HfO2 + 4 La → 3 Hf + 2 La2O3   -2.25 ± 0.3 eV
2 CrF3 + Zn → 2 CrF2 + ZnF2   -0.37 ± 0.18 eV
NH3 + ErN: no products of lower energy found
CdF2 + HfF4: no products of lower energy found

---

HfO2 + OsO2: no products of lower energy found
EuN + LuN: no products of lower energy found
CdSe + Ce2Se3: no products of lower energy found
La2Se3 + PbSe: no products of lower energy found

---

3 HfO2 + 2 Ba -> Hf + 2 BaHfO3   -2.53 ± 0.2 eV
Na2Te + Sc: no products of lower energy found